Crystal structures (calculated, machine-learned potential, ±0.03 eV per atom)

Sr2ScIrO6
Space group C2/m (No. 12), 20 atoms in the conventional cell
Cell: a = 9.712 Å, b = 5.606 Å, c = 5.661 Å, β = 125.47 °
Sr ×4; neighbours 12 O at 2.53–3.13 Å
Sc ×2; neighbours 6 O at 2.06 Å
Ir ×2; neighbours 6 O at 1.95 Å
O ×4; neighbours 1 Ir at 1.95 Å, 1 Sc at 2.06 Å, 4 Sr at 2.53–3.13 Å
O ×8; neighbours 1 Ir at 1.95 Å, 1 Sc at 2.06 Å, 4 Sr at 2.63–3.00 Å
Volume 125.5 Å³ per formula unit, formation energy -26.70 eV per formula unit

Sm3IrO7
Space group Cmcm (No. 63), 44 atoms in the conventional cell
Cell: a = 10.679 Å, b = 7.281 Å, c = 7.413 Å
Sm ×4; neighbours 8 O at 2.33–2.66 Å
Sm ×8; neighbours 7 O at 2.25–2.49 Å
Ir ×4; neighbours 6 O at 1.97 Å
O ×4; neighbours 2 Ir at 1.98 Å, 2 Sm at 2.49 Å
O ×8; neighbours 4 Sm at 2.25–2.33 Å
O ×16; neighbours 1 Ir at 1.97 Å, 3 Sm at 2.37–2.66 Å
Volume 144.1 Å³ per formula unit, formation energy -31.78 eV per formula unit